# Polymorphs of Mn2As2O7 (calculated, from a machine-learned potential, ±7 meV/atom)

a) C2, 137.5 Å³ per formula unit, energy above the lowest 0 meV/atom
   Mn: 6 O at 2.12–2.32 Å
   As: 4 O at 1.66–1.72 Å
   O: 1 to 2 As at 1.66–1.72 Å, 0 to 2 Mn at 2.12–2.32 Å
b) C2/m, 137.5 Å³ per formula unit, energy above the lowest 0 meV/atom
   Mn: 6 O at 2.13–2.26 Å
   As: 4 O at 1.67–1.71 Å
   O: 1 to 2 As at 1.67–1.71 Å, 0 to 2 Mn at 2.13–2.26 Å
c) P1, 137.5 Å³ per formula unit, energy above the lowest 0 meV/atom
   Mn: 6 O at 2.12–2.32 Å
   As: 4 O at 1.66–1.72 Å
   O: 1 to 2 As at 1.66–1.72 Å, 0 to 2 Mn at 2.12–2.32 Å

---

# Polymorphs of Mn2Bi3O7 (±1.9 kcal/mol)

A) Cm, 167.3 Å³ per formula unit, relative energy 0.0 kcal/mol
   Mn: 6 O at 1.85–2.42 Å
   Bi: 4 to 6 O at 2.14–2.80 Å
   O: 2 to 3 Bi at 2.14–2.80 Å, 1 to 2 Mn at 1.85–2.42 Å

B) P2_1, 171.1 Å³ per formula unit, relative energy 1.5 kcal/mol
   Mn: 6 O at 1.86–2.44 Å
   Bi: 4 to 5 O at 2.12–2.76 Å
   O: 1 to 2 Mn at 1.86–2.44 Å, 1 to 3 Bi at 2.12–2.76 Å

---

# Polymorphs of Mn2CrO6 (±1.4 kcal/mol)

A) Cmce, 95.9 Å³ per formula unit, energy above the lowest 1.0 kcal/mol; a = 8.614 Å, b = 4.940 Å, c = 9.016 Å
   Mn (0.667, 0.500, 0.500): 6 O at 1.90 Å
   Cr (0.000, 0.000, 0.000): 6 O at 1.90–1.92 Å
   O (0.668, 0.333, 0.894): 2 Mn at 1.90 Å, 1 Cr at 1.92 Å
   O (0.500, 0.666, 0.395): 1 Cr at 1.90 Å, 2 Mn at 1.91 Å

B) C2/m, 94.3 Å³ per formula unit, energy above the lowest 0.0 kcal/mol; a = 12.190 Å, b = 2.847 Å, c = 5.520 Å, β = 100.0 °
   Mn (0.832, 0.500, 0.167): 6 O at 1.89–1.91 Å
   Cr (0.000, 0.000, 0.500): 6 O at 1.90–1.94 Å
   O (0.840, 0.000, 0.396): 2 Mn at 1.89 Å, 1 Cr at 1.94 Å
   O (0.675, 0.500, 0.065): 3 Mn at 1.90 Å
   O (0.510, 0.000, 0.732): 2 Cr at 1.90 Å, 1 Mn at 1.91 Å